# Crystal structure (calculated, ±0.7 kcal/mol per atom)

Mg3Ti2Si4O14
Space group Cc (No. 9), 92 atoms in the conventional cell
Cell: a = 16.721 Å, b = 7.562 Å, c = 9.782 Å, β = 123.81 °
Mg ×4 at 0.6755 0.3984 0.8990; neighbours 5 O at 1.96–2.47 Å
Mg ×4 at 0.3268 0.4067 0.6042; neighbours 5 O at 1.99–2.37 Å
Mg ×4 at 0.4987 0.8875 0.2485; neighbours 4 O at 1.98–2.10 Å
Ti ×4 at 0.5014 0.2995 0.2507; neighbours 6 O at 1.88–2.19 Å, 1 Ti at 2.83 Å
Ti ×4 at 0.5013 0.5021 0.9966; neighbours 6 O at 1.85–2.27 Å, 1 Ti at 2.83 Å
Si ×4 at 0.3139 0.2239 0.2870; neighbours 4 O at 1.61–1.63 Å
Si ×4 at 0.8802 0.6362 0.8959; neighbours 4 O at 1.60–1.65 Å
Si ×4 at 0.1848 0.7224 0.2115; neighbours 4 O at 1.61–1.63 Å
Si ×4 at 0.1186 0.3637 0.1035; neighbours 4 O at 1.61–1.64 Å
O ×4 at 0.5713 0.2694 0.6732; neighbours 1 Si at 1.64 Å, 2 Mg at 2.10–2.14 Å, 1 Ti at 2.26 Å
O ×4 at 0.4244 0.5336 0.5855; neighbours 2 Ti at 1.88–1.93 Å, 1 Mg at 1.99 Å
O ×4 at 0.5457 0.9141 0.9122; neighbours 1 Si at 1.61 Å, 1 Mg at 2.01 Å, 1 Ti at 2.09 Å
O ×4 at 0.6058 0.6433 0.6987; neighbours 1 Si at 1.61 Å, 2 Ti at 2.08–2.12 Å, 1 Mg at 2.47 Å
O ×4 at 0.2853 0.7807 0.3790; neighbours 2 Si at 1.62 Å
O ×4 at 0.8917 0.1395 0.7995; neighbours 1 Si at 1.61 Å, 2 Ti at 2.05–2.19 Å, 1 Mg at 2.37 Å
O ×4 at 0.7137 0.2166 0.6200; neighbours 2 Si at 1.62 Å
O ×4 at 0.6558 0.9748 0.7366; neighbours 2 Si at 1.63 Å
O ×4 at 0.5830 0.4743 0.4255; neighbours 2 Ti at 1.85–1.98 Å, 1 Mg at 1.96 Å
O ×4 at 0.2016 0.7090 0.0652; neighbours 1 Si at 1.61 Å, 2 Mg at 2.02–2.10 Å
O ×4 at 0.3413 0.0255 0.2619; neighbours 2 Si at 1.63 Å
O ×4 at 0.2988 0.2165 0.4356; neighbours 1 Si at 1.61 Å, 2 Mg at 2.04–2.08 Å
O ×4 at 0.4524 0.0798 0.0844; neighbours 1 Si at 1.60 Å, 1 Mg at 1.98 Å, 1 Ti at 2.14 Å
O ×4 at 0.4279 0.2686 0.8258; neighbours 1 Si at 1.65 Å, 2 Mg at 2.09–2.14 Å, 1 Ti at 2.27 Å
Volume 256.9 Å³ per formula unit, formation energy -1646 kcal/mol